# Crystal structure (calculated, machine-learned potential, ±3 kJ/mol per atom)

### MgMn4S8
Space group R-3m (No. 166), 39 atoms in the conventional cell
Cell: a = 6.906 Å, c = 18.051 Å
Mg ×3 at 0.3333 0.6667 0.6667; neighbours 6 S at 2.48 Å
Mn ×3 at 0.6667 0.3333 0.8333; neighbours 6 S at 2.53 Å
Mn ×9 at 0.8333 0.6667 0.6667; neighbours 6 S at 2.37 Å
S ×18 at 0.9852 0.4926 0.7410; neighbours 3 Mn at 2.37–2.53 Å, 1 Mg at 2.48 Å
S ×6 at 0.3333 0.6667 0.9282; neighbours 3 Mn at 2.38 Å
Volume 248.5 Å³ per formula unit, formation energy -1081 kJ/mol
Same arrangement of atoms: ZnNi4S8, MgFe4S8, ZnFe4S8, CaMn4S8

---

# Crystal structures (±0.03 eV/atom)

### Mg2Sm3MnS8
Space group C2/m (No. 12), 28 atoms in the conventional cell
Cell: a = 13.425 Å, b = 7.802 Å, c = 7.660 Å, β = 123.22 °
Sm ×4 at 0.7500 0.7500 0.5000; neighbours 6 S at 2.73–2.79 Å
Sm ×2 at 0.0000 0.5000 0.0000; neighbours 6 S at 2.73–2.77 Å
Mg ×4 at 0.6200 0.5000 0.8671; neighbours 4 S at 2.42–2.53 Å
Mn ×2 at 0.5000 0.0000 0.5000; neighbours 6 S at 2.48–2.82 Å
S ×8 at 0.4976 0.7710 0.7219; neighbours 1 Mn at 2.48 Å, 1 Mg at 2.53 Å, 2 Sm at 2.77–2.79 Å
S ×4 at 0.7513 0.0000 0.7510; neighbours 1 Mg at 2.45 Å, 2 Sm at 2.73 Å, 1 Mn at 2.82 Å
S ×4 at 0.7429 0.0000 0.2445; neighbours 1 Mg at 2.42 Å, 3 Sm at 2.73 Å
Volume 335.6 Å³ per formula unit, formation energy -1.804 eV/atom

### MgSmMnS4
Space group C2/c (No. 15), 28 atoms in the conventional cell
Cell: a = 10.516 Å, b = 10.485 Å, c = 7.699 Å, β = 132.29 °
Sm ×4 at 0.2500 0.2500 0.0000; neighbours 6 S at 2.72–2.76 Å
Mg ×4 at 0.5000 0.1313 0.7500; neighbours 4 S at 2.44–2.49 Å
Mn ×4 at 0.0000 0.0000 0.5000; neighbours 6 S at 2.40–2.80 Å
S ×8 at 0.2260 0.0090 0.4908; neighbours 2 Mn at 2.43–2.80 Å, 1 Mg at 2.49 Å, 1 Sm at 2.72 Å
S ×8 at 0.9839 0.2287 0.9822; neighbours 1 Mn at 2.40 Å, 1 Mg at 2.44 Å, 2 Sm at 2.72–2.76 Å
Volume 157.0 Å³ per formula unit, formation energy -1.523 eV/atom

### Mg2Mn3TiS8
Space group R-3m (No. 166), 42 atoms in the conventional cell
Cell: a = 7.284 Å, c = 17.880 Å
Mg ×6 at 0.6667 0.3333 0.2037; neighbours 4 S at 2.41 Å
Ti ×3 at 0.3333 0.6667 0.1667; neighbours 6 S at 2.44 Å
Mn ×9 at 0.5000 0.0000 0.0000; neighbours 6 S at 2.44–2.51 Å
S ×6 at 0.6667 0.3333 0.0691; neighbours 1 Mg at 2.41 Å, 3 Mn at 2.44 Å
S ×18 at 0.1802 0.3603 0.0835; neighbours 1 Mg at 2.42 Å, 1 Ti at 2.44 Å, 2 Mn at 2.51 Å
Volume 273.8 Å³ per formula unit, formation energy -1.182 eV/atom

### MgMnVS4
Space group Imma (No. 74), 28 atoms in the conventional cell
Cell: a = 7.026 Å, b = 7.083 Å, c = 10.746 Å
Mg ×4 at 0.0000 0.7500 0.6195; neighbours 4 S at 2.40–2.43 Å
Mn ×4 at 0.5000 0.5000 0.5000; neighbours 6 S at 2.41–2.60 Å
V ×4 at 0.2500 0.7500 0.2500; neighbours 6 S at 2.42–2.47 Å
S ×8 at 0.7295 0.7500 0.4793; neighbours 2 Mn at 2.41 Å, 1 Mg at 2.43 Å, 1 V at 2.47 Å
S ×8 at 0.5000 0.0156 0.7422; neighbours 1 Mg at 2.40 Å, 2 V at 2.42 Å, 1 Mn at 2.60 Å
Volume 133.7 Å³ per formula unit, formation energy -1.127 eV/atom

### Mg2Mn3VS8
Space group R-3m (No. 166), 42 atoms in the conventional cell
Cell: a = 7.232 Å, c = 17.776 Å
Mg ×6 at 0.0000 0.0000 0.8733; neighbours 4 S at 2.41 Å
Mn ×9 at 0.8333 0.6667 0.6667; neighbours 6 S at 2.43–2.47 Å
V ×3 at 0.6667 0.3333 0.8333; neighbours 6 S at 2.43 Å
S ×6 at 0.0000 0.0000 0.7372; neighbours 1 Mg at 2.42 Å, 3 Mn at 2.43 Å
S ×18 at 0.5151 0.0301 0.7484; neighbours 1 Mg at 2.41 Å, 1 V at 2.43 Å, 2 Mn at 2.47 Å
Volume 268.4 Å³ per formula unit, formation energy -1.073 eV/atom

### Mg2MnV3S8
Space group R-3m (No. 166), 42 atoms in the conventional cell
Cell: a = 7.196 Å, c = 17.826 Å
Mg ×6 at 0.0000 0.0000 0.3746; neighbours 4 S at 2.40 Å
Mn ×3 at 0.6667 0.3333 0.3333; neighbours 6 S at 2.47 Å
V ×9 at 0.5000 0.0000 0.5000; neighbours 6 S at 2.43–2.45 Å
S ×18 at 0.8195 0.6391 0.4219; neighbours 1 Mg at 2.40 Å, 2 V at 2.43 Å, 1 Mn at 2.47 Å
S ×6 at 0.3333 0.6667 0.4271; neighbours 1 Mg at 2.41 Å, 3 V at 2.45 Å
Volume 266.5 Å³ per formula unit, formation energy -1.170 eV/atom

### Mg2MnW3S8
Space group R3m (No. 160), 42 atoms in the conventional cell
Cell: a = 6.808 Å, c = 19.066 Å
Mg ×3 at 0.6667 0.3333 0.4746; neighbours 4 S at 2.40–2.47 Å
Mg ×3 at 0.6667 0.3333 0.3085; neighbours 6 S at 2.46–2.57 Å
Mn ×3 at 0.0000 0.0000 0.4781; neighbours 6 S at 2.52–2.58 Å
W ×9 at 0.5985 0.7993 0.3267; neighbours 6 S at 2.36–2.62 Å, 2 W at 2.71 Å
S ×9 at 0.3339 0.1669 0.3959; neighbours 2 Mg at 2.47–2.57 Å, 1 Mn at 2.52 Å, 2 W at 2.56 Å
S ×9 at 0.4901 0.5099 0.2392; neighbours 2 W at 2.40 Å, 1 Mg at 2.46 Å, 1 Mn at 2.58 Å
S ×3 at 0.3333 0.6667 0.4197; neighbours 3 W at 2.36 Å
S ×3 at 0.0000 0.0000 0.2674; neighbours 1 Mg at 2.40 Å, 3 W at 2.62 Å
Volume 255.1 Å³ per formula unit, formation energy -0.996 eV/atom

### MgMnWS4
Space group Imm2 (No. 44), 28 atoms in the conventional cell
Cell: a = 6.866 Å, b = 7.320 Å, c = 10.870 Å
Mg ×2 at 0.0000 0.5000 0.3661; neighbours 4 S at 2.43 Å
Mg ×2 at 0.0000 0.0000 0.5995; neighbours 4 S at 2.35–2.46 Å
Mn ×4 at 0.5000 0.2573 0.5165; neighbours 6 S at 2.50–2.79 Å
W ×4 at 0.7985 0.5000 0.7471; neighbours 6 S at 2.37–2.59 Å, 1 W at 2.77 Å
S ×4 at 0.2446 0.5000 0.5275; neighbours 1 W at 2.40 Å, 1 Mg at 2.43 Å, 2 Mn at 2.50 Å
S ×4 at 0.5000 0.7373 0.2598; neighbours 2 W at 2.37 Å, 1 Mg at 2.46 Å, 1 Mn at 2.79 Å
S ×4 at 0.2729 0.0000 0.4686; neighbours 1 Mg at 2.35 Å, 1 W at 2.41 Å, 2 Mn at 2.50 Å
S ×4 at 0.5000 0.2830 0.7478; neighbours 1 Mg at 2.44 Å, 1 Mn at 2.52 Å, 2 W at 2.59 Å
Volume 136.6 Å³ per formula unit, formation energy -0.946 eV/atom